## Crystal structure (computed, from a machine-learned potential, ±1.2 kcal/mol per atom)

### Sr5As3H
Space group P6_3/mcm (No. 193), 18 atoms in the conventional cell
Cell: a = 8.896 Å, c = 7.034 Å
Sr ×6 at 0.7513 0.7513 0.2500
Sr ×4 at 0.3333 0.6667 0.5000
As ×6 at 0.3917 0.0000 0.7500
H ×2 at 0.0000 0.0000 0.5000
Volume 241.0 Å³ per formula unit, formation energy -253 kcal/mol
Same arrangement of atoms: Ca5P3H